Relaxed crystal structures (computed, ±0.05 eV/atom)

### Ti5As3
Space group P6_3/mcm (No. 193), 16 atoms in the conventional cell
Cell: a = 7.489 Å, c = 5.173 Å
Ti ×6 at 0.2549 0.0000 0.7500
Ti ×4 at 0.3333 0.6667 0.5000
As ×6 at 0.6149 0.0000 0.7500
Volume 125.6 Å³ per formula unit, formation energy -0.959 eV/atom
Same arrangement of atoms: Nd5Bi3, Zr5Ga3, Lu5Pb3, Nd5Pb3

### Li2Zn2W2O9
Space group P-3c1 (No. 165), 30 atoms in the conventional cell
Cell: a = 5.127 Å, c = 14.066 Å
Li ×4 at 0.3333 0.6667 0.5156
Zn ×4 at 0.3333 0.6667 0.8021
W ×4 at 0.0000 0.0000 0.6394
O ×6 at 0.2817 0.0000 0.7500
O ×12 at 0.3300 0.3046 0.5875
Volume 160.1 Å³ per formula unit, formation energy -2.202 eV/atom
Same arrangement of atoms: Mg2Mn2Ta2O9, Mg2Ni2Ta2O9

### YH33B3N7
Space group Pca2_1 (No. 29), 176 atoms in the conventional cell
Cell: a = 14.231 Å, b = 8.273 Å, c = 13.505 Å
Y ×4 at 0.0871 0.2452 0.7168
B ×4 at 0.5757 0.8058 0.3986
B ×4 at 0.2503 0.7640 0.7299
B ×4 at 0.9153 0.6746 0.5547
H ×4 at 0.7852 0.7883 0.6355
H ×4 at 0.0350 0.7583 0.0389
H ×4 at 0.2481 0.1728 0.3539
H ×4 at 0.6452 0.4300 0.8014
H ×4 at 0.0974 0.7354 0.3243
H ×4 at 0.2002 0.5067 0.6146
H ×4 at 0.3988 0.8880 0.1898
H ×4 at 0.0899 0.5454 0.5946
H ×4 at 0.7114 0.8798 0.5631
H ×4 at 0.3128 0.0129 0.3471
H ×4 at 0.0552 0.9084 0.3566
H ×4 at 0.1081 0.7758 0.1330
H ×4 at 0.5331 0.4418 0.8194
H ×4 at 0.5008 0.9157 0.2398
H ×4 at 0.4883 0.9363 0.1217
H ×4 at 0.1410 0.4061 0.5301
H ×4 at 0.0686 0.5996 0.1007
H ×4 at 0.3434 0.1610 0.4213
H ×4 at 0.7495 0.9701 0.6626
H ×4 at 0.6034 0.5380 0.8919
H ×4 at 0.0169 0.7457 0.4109
H ×4 at 0.6017 0.8756 0.4740
H ×4 at 0.3097 0.8703 0.7343
H ×4 at 0.9822 0.6069 0.5159
H ×4 at 0.9170 0.6532 0.6442
H ×4 at 0.4899 0.8144 0.3934
H ×4 at 0.2136 0.7664 0.6479
H ×4 at 0.9192 0.8196 0.5367
H ×4 at 0.2869 0.6321 0.7440
H ×4 at 0.6005 0.6639 0.3994
H ×4 at 0.8426 0.6184 0.5201
H ×4 at 0.1916 0.7899 0.7941
H ×4 at 0.6107 0.8724 0.3265
N ×4 at 0.0494 0.7177 0.1087
N ×4 at 0.4564 0.9614 0.1874
N ×4 at 0.7275 0.8613 0.6357
N ×4 at 0.5930 0.5096 0.8192
N ×4 at 0.1373 0.4535 0.5997
N ×4 at 0.3165 0.1356 0.3531
N ×4 at 0.0364 0.7913 0.3439
Volume 397.5 Å³ per formula unit, formation energy -0.357 eV/atom

### CaNi3La4WO12
Space group P1 (No. 1), 21 atoms in the conventional cell
Cell: a = 5.469 Å, b = 5.872 Å, c = 9.291 Å, α = 95.95 °, β = 90.53 °, γ = 91.66 °
Ca ×1 at 0.3426 0.0655 0.0652
La ×1 at 0.9872 0.3578 0.3081
La ×1 at 0.5016 0.0727 0.7045
La ×1 at 0.0451 0.5782 0.7093
La ×1 at 0.5235 0.8296 0.3356
Ni ×1 at 0.9294 0.1785 0.9190
Ni ×1 at 0.5220 0.4567 0.5074
Ni ×1 at 0.0229 0.9784 0.5122
W ×1 at 0.5029 0.5422 0.9857
O ×1 at 0.1557 0.0020 0.2813
O ×1 at 0.6812 0.4597 0.8179
O ×1 at 0.2217 0.2841 0.5488
O ×1 at 0.6652 0.7833 0.0891
O ×1 at 0.7100 0.1548 0.4657
O ×1 at 0.3375 0.7663 0.8889
O ×1 at 0.9193 0.9770 0.7298
O ×1 at 0.3112 0.4949 0.1518
O ×1 at 0.8261 0.6483 0.4733
O ×1 at 0.2624 0.3042 0.8880
O ×1 at 0.3226 0.7694 0.5500
O ×1 at 0.7099 0.2966 0.0685
Volume 296.6 Å³ per formula unit, formation energy -2.594 eV/atom

### HoErRu2
Space group Fm-3m (No. 225), 16 atoms in the conventional cell
Cell: a = 6.690 Å
Ho ×4 at 0.5000 0.5000 0.5000
Er ×4 at 0.0000 0.0000 0.0000
Ru ×8 at 0.2500 0.7500 0.2500
Volume 74.9 Å³ per formula unit, formation energy -0.351 eV/atom
Same arrangement of atoms: GdDyRh2, HoRh2Pb, DyNbRu2, YbThRh2

### Li3MnP2
Space group P-4m2 (No. 115), 6 atoms in the conventional cell
Cell: a = 4.076 Å, c = 5.789 Å
Li ×1 at 0.0000 0.0000 0.0000
Li ×1 at 0.5000 0.5000 0.0000
Li ×1 at 0.5000 0.5000 0.5000
Mn ×1 at 0.0000 0.0000 0.5000
P ×2 at 0.0000 0.5000 0.2664
Volume 96.2 Å³ per formula unit, formation energy -0.624 eV/atom

### ZrNi
Space group Cmcm (No. 63), 8 atoms in the conventional cell
Cell: a = 3.256 Å, b = 9.971 Å, c = 4.071 Å
Zr ×4 at 0.5000 0.1395 0.2500
Ni ×4 at 0.5000 0.4171 0.2500
Volume 33.0 Å³ per formula unit, formation energy -0.461 eV/atom

### CoU8S17
Space group C2/m (No. 12), 52 atoms in the conventional cell
Cell: a = 13.216 Å, b = 8.331 Å, c = 10.307 Å, β = 101.49 °
U ×8 at 0.5592 0.7431 0.2059
U ×4 at 0.7967 0.0000 0.0475
U ×4 at 0.3171 0.0000 0.4784
Co ×2 at 0.5000 0.5000 0.5000
S ×8 at 0.3729 0.1948 0.0331
S ×8 at 0.6333 0.6883 0.4732
S ×4 at 0.9448 0.0000 0.2785
S ×4 at 0.7896 0.0000 0.7805
S ×4 at 0.6980 0.0000 0.2567
S ×4 at 0.4797 0.0000 0.3317
S ×2 at 0.5000 0.5000 0.0000
Volume 556.0 Å³ per formula unit, formation energy -1.736 eV/atom